Relaxed crystal structures (computed, machine-learned potential, ±0.07 eV/atom)

### U2Co3Al
Space group P6_3/mmc (No. 194), 12 atoms in the conventional cell
Cell: a = 5.199 Å, c = 7.599 Å
U ×4 at 0.6667 0.3333 0.5713; neighbours 11 U at 2.72–4.88 Å, 9 Co at 2.85–2.93 Å, 3 Al at 3.05 Å
Al ×2 at 0.0000 0.0000 0.5000; neighbours 6 Co at 2.44 Å, 6 U at 3.05 Å
Co ×6 at 0.6583 0.8292 0.7500; neighbours 2 Al at 2.44 Å, 4 Co at 2.53–2.66 Å, 6 U at 2.85–2.93 Å
Volume 89.0 Å³ per formula unit, formation energy -0.359 eV/atom

### UCoAl
Space group Imma (No. 74), 12 atoms in the conventional cell
Cell: a = 5.073 Å, b = 5.409 Å, c = 6.982 Å
U ×4 at 0.5000 0.7500 0.3472; neighbours 6 Co at 2.78–3.07 Å, 4 U at 2.88–3.44 Å, 6 Al at 3.06–3.08 Å
Al ×4 at 0.7500 0.7500 0.7500; neighbours 2 Al at 2.54 Å, 4 Co at 2.55 Å, 6 U at 3.06–3.08 Å
Co ×4 at 0.0000 0.0000 0.5000; neighbours 4 Al at 2.55 Å, 2 Co at 2.70 Å, 6 U at 2.78–3.07 Å
Volume 47.9 Å³ per formula unit, formation energy -0.329 eV/atom

### VCo2Al
Space group Fm-3m (No. 225), 16 atoms in the conventional cell
Cell: a = 5.751 Å
Al ×4 at 0.5000 0.0000 0.0000; neighbours 8 Co at 2.49 Å, 6 V at 2.88 Å
V ×4 at 0.0000 0.0000 0.0000; neighbours 8 Co at 2.49 Å, 6 Al at 2.88 Å
Co ×8 at 0.7500 0.7500 0.2500; neighbours 4 V at 2.49 Å, 4 Al at 2.49 Å, 6 Co at 2.88 Å
Volume 47.6 Å³ per formula unit, formation energy -0.401 eV/atom

### VCoAl
Space group Amm2 (No. 38), 24 atoms in the conventional cell
Cell: a = 8.075 Å, b = 4.846 Å, c = 7.985 Å
Al ×4 at 0.1803 0.5000 0.1702; neighbours 7 Co at 2.67–2.84 Å, 4 Al at 2.82–2.92 Å, 5 V at 2.83–2.92 Å
Al ×4 at 0.2958 0.5000 0.8367; neighbours 5 Co at 2.68–2.80 Å, 7 V at 2.76–2.93 Å, 3 Al at 2.82–2.92 Å
V ×2 at 0.0000 0.5000 0.6631; neighbours 6 Co at 2.25–2.42 Å, 6 Al at 2.76–2.83 Å
V ×4 at 0.5000 0.2566 0.0869; neighbours 4 V at 2.27–2.49 Å, 2 Co at 2.50 Å, 6 Al at 2.85–2.92 Å
V ×2 at 0.5000 0.5000 0.3300; neighbours 4 V at 2.27–2.40 Å, 2 Co at 2.49 Å, 6 Al at 2.88–2.93 Å
Co ×4 at 0.2442 0.5000 0.5049; neighbours 4 V at 2.34–2.50 Å, 2 Co at 2.47 Å, 6 Al at 2.68–2.81 Å
Co ×4 at 0.0000 0.7446 0.9033; neighbours 2 V at 2.25–2.42 Å, 4 Co at 2.37–2.48 Å, 6 Al at 2.67–2.84 Å
Volume 39.1 Å³ per formula unit, formation energy -0.073 eV/atom

* * *

Relaxed crystal structure (±0.05 eV/atom)

Y2Co3Al9
Space group Cmcm (No. 63), 56 atoms in the conventional cell
Cell: a = 12.680 Å, b = 7.434 Å, c = 9.298 Å
Y ×8 at 0.6608 0.1669 0.7500; neighbours 11 Al at 2.96–3.06 Å, 6 Co at 3.33–3.40 Å, 3 Y at 4.08–4.35 Å
Al ×4 at 0.5000 0.8740 0.7500; neighbours 2 Co at 2.51 Å, 6 Al at 2.72–2.74 Å, 2 Y at 2.98 Å
Al ×8 at 0.5000 0.6672 0.4567; neighbours 3 Co at 2.51–2.53 Å, 5 Al at 2.61–2.87 Å, 2 Y at 3.06 Å
Al ×8 at 0.3926 0.5541 0.7500; neighbours 2 Co at 2.49 Å, 6 Al at 2.72–2.87 Å, 2 Y at 2.96–3.06 Å
Al ×16 at 0.8317 0.3328 0.9291; neighbours 3 Co at 2.47–2.56 Å, 5 Al at 2.68–2.81 Å, 3 Y at 2.99 Å
Co ×4 at 0.5000 0.0000 0.0000; neighbours 8 Al at 2.51–2.56 Å, 4 Y at 3.33 Å
Co ×8 at 0.6712 0.5000 0.0000; neighbours 8 Al at 2.47–2.56 Å, 4 Y at 3.39 Å
Volume 219.1 Å³ per formula unit, formation energy -0.579 eV/atom